Crystal structure (computed, ±0.05 eV/atom)

### C10H22O3
Space group Fdd2 (No. 43), 560 atoms in the conventional cell
Cell: a = 18.007 Å, b = 22.161 Å, c = 10.792 Å
H ×16 at 0.2539 0.4391 0.6951
H ×16 at 0.6970 0.0391 0.6774
H ×16 at 0.1996 0.0488 0.3387
H ×16 at 0.8056 0.1006 0.7394
H ×16 at 0.8335 0.0325 0.6689
H ×16 at 0.3860 0.4558 0.9637
H ×16 at 0.8831 0.4472 0.3017
H ×16 at 0.2790 0.3926 0.8993
H ×16 at 0.2498 0.4589 0.9744
H ×16 at 0.1835 0.3413 0.8402
H ×16 at 0.1742 0.3516 0.6782
H ×16 at 0.0941 0.3453 0.7727
H ×16 at 0.1089 0.4957 0.9221
H ×16 at 0.1322 0.4239 0.9828
H ×16 at 0.0501 0.4331 0.8956
H ×16 at 0.1315 0.4498 0.6071
H ×16 at 0.9588 0.0432 0.7668
H ×16 at 0.9301 0.1097 0.8441
H ×16 at 0.9660 0.0483 0.9301
H ×16 at 0.3139 0.1040 0.4598
H ×16 at 0.8194 0.2161 0.9404
H ×16 at 0.2409 0.1870 0.4305
C ×16 at 0.2279 0.4586 0.7781
C ×16 at 0.2277 0.0271 0.2609
C ×16 at 0.8065 0.0516 0.7509
C ×16 at 0.8539 0.0355 0.8634
C ×16 at 0.3541 0.4673 0.8808
C ×16 at 0.2756 0.4416 0.8900
C ×16 at 0.1490 0.4315 0.7852
C ×16 at 0.1506 0.3632 0.7682
C ×16 at 0.1079 0.4473 0.9039
C ×16 at 0.9321 0.0606 0.8503
O ×16 at 0.1049 0.4565 0.6859
O ×16 at 0.3209 0.0606 0.4734
O ×16 at 0.7938 0.1778 0.9304
Volume 269.2 Å³ per formula unit, formation energy -0.379 eV/atom